Relaxed crystal structure (calculated, ±1.5 kcal/mol per atom)

### Th7Rh3
Space group P6_3mc (No. 186), 20 atoms in the conventional cell
Cell: a = 9.965 Å, c = 6.262 Å
Th ×6 at 0.7464 0.8732 0.9964; neighbours 4 Rh at 2.88–3.65 Å, 11 Th at 3.61–3.82 Å
Th ×6 at 0.5428 0.4572 0.7914; neighbours 4 Rh at 2.87–3.54 Å, 11 Th at 3.46–3.91 Å
Th ×2 at 0.6667 0.3333 0.3148; neighbours 3 Rh at 3.00 Å, 12 Th at 3.62–3.91 Å
Rh ×6 at 0.1873 0.8127 0.5546; neighbours 9 Th at 2.87–3.65 Å
Volume 269.3 Å³ per formula unit, formation energy -127 kcal/mol